# Crystal structure (calculated, machine-learned potential, ±0.03 eV/atom)

NaBaBiWO6
Space group F-43m (No. 216), 40 atoms in the conventional cell
Cell: a = 8.418 Å
Ba ×4; neighbours 12 O at 2.98 Å
Na ×4; neighbours 12 O at 2.98 Å
Bi ×4; neighbours 6 O at 2.30 Å
W ×4; neighbours 6 O at 1.91 Å
O ×24; neighbours 1 W at 1.91 Å, 1 Bi at 2.30 Å, 2 Ba at 2.98 Å, 2 Na at 2.98 Å
Volume 149.1 Å³ per formula unit, formation energy −2.154 eV/atom
Same arrangement of atoms: CaEuHfTiO6, KLaHfTiO6, KCaLaWO6, KLaFeSnO6

---

# Crystal structures

### Ba2BiNbO6
Space group R-3 (No. 148), 30 atoms in the conventional cell
Cell: a = 6.063 Å, c = 14.599 Å
Ba ×6 at 0.6667 0.3333 0.0822; neighbours 12 O at 2.71–3.36 Å
Nb ×3 at 0.6667 0.3333 0.8333; neighbours 6 O at 1.99 Å
Bi ×3 at 0.3333 0.6667 0.6667; neighbours 6 O at 2.32 Å
O ×18 at 0.8728 0.2355 0.9115; neighbours 1 Nb at 1.99 Å, 1 Bi at 2.32 Å, 4 Ba at 2.71–3.36 Å
Volume 154.9 Å³ per formula unit, formation energy -2.691 eV/atom
Same arrangement of atoms: ZnLa2MnO6, CoNiLa2O6, MgLa2GeO6, NiLa2MnO6

### BaPb2Bi6Nb6O27
Space group Cm (No. 8), 84 atoms in the conventional cell
Cell: a = 5.611 Å, b = 73.896 Å, c = 3.931 Å, β = 134.30 °
Ba ×2 at 0.6809 0.5000 0.0149; neighbours 12 O at 2.74–2.89 Å
Nb ×4 at 0.1637 0.4710 0.9883; neighbours 6 O at 1.86–2.15 Å
Nb ×4 at 0.6569 0.6383 0.9844; neighbours 6 O at 1.84–2.18 Å
Nb ×4 at 0.1570 0.8046 0.0094; neighbours 6 O at 1.84–2.18 Å
Bi ×4 at 0.5681 0.4329 0.8054; neighbours 5 O at 2.13–2.60 Å
Bi ×4 at 0.0683 0.6003 0.8049; neighbours 5 O at 2.13–2.60 Å
Bi ×4 at 0.5702 0.7666 0.0127; neighbours 5 O at 2.13–2.60 Å
Pb ×4 at 0.1098 0.6669 0.9477; neighbours 8 O at 2.47–2.83 Å
O ×4 at 0.2135 0.4460 0.0712; neighbours 1 Nb at 1.86 Å, 1 Bi at 2.28 Å
O ×4 at 0.7121 0.6134 0.0687; neighbours 1 Nb at 1.86 Å, 1 Bi at 2.28 Å
O ×4 at 0.2127 0.7796 0.0367; neighbours 1 Nb at 1.86 Å, 1 Bi at 2.28 Å
O ×4 at 0.1371 0.4164 0.4339; neighbours 4 Bi at 2.13–2.60 Å
O ×4 at 0.6369 0.5839 0.4335; neighbours 4 Bi at 2.13–2.60 Å
O ×4 at 0.1384 0.7501 0.5216; neighbours 4 Bi at 2.13–2.60 Å
O ×4 at 0.2017 0.4734 0.5433; neighbours 2 Nb at 1.91–2.05 Å, 2 Ba at 2.75–2.87 Å
O ×4 at 0.7166 0.6410 0.5555; neighbours 2 Nb at 1.95–2.03 Å, 1 Pb at 2.48 Å
O ×4 at 0.2166 0.8072 0.5581; neighbours 2 Nb at 1.95–2.03 Å, 1 Pb at 2.48 Å
O ×4 at 0.6976 0.4731 0.5398; neighbours 2 Nb at 1.88–2.15 Å, 2 Ba at 2.77–2.82 Å
O ×4 at 0.1998 0.6400 0.5399; neighbours 2 Nb at 1.84–2.18 Å, 2 Pb at 2.81 Å
O ×4 at 0.7000 0.8063 0.5406; neighbours 2 Nb at 1.84–2.18 Å, 2 Pb at 2.81–2.83 Å
O ×4 at 0.2329 0.8331 0.0741; neighbours 2 Nb at 2.13 Å, 2 Pb at 2.47 Å
O ×2 at 0.1966 0.5000 0.0407; neighbours 2 Nb at 2.15 Å, 4 Ba at 2.74–2.89 Å
Volume 583.4 Å³ per formula unit, formation energy -2.193 eV/atom

### BaPbBi4Nb4O18
Space group Amm2 (No. 38), 56 atoms in the conventional cell
Cell: a = 5.595 Å, b = 24.632 Å, c = 5.659 Å
Ba ×2 at 0.0000 0.5000 0.7604; neighbours 12 O at 2.73–2.92 Å
Nb ×4 at 0.0000 0.4143 0.2508; neighbours 6 O at 1.87–2.12 Å
Nb ×4 at 0.5000 0.4135 0.7459; neighbours 6 O at 1.86–2.15 Å
Bi ×4 at 0.0000 0.2999 0.6573; neighbours 5 O at 2.13–2.59 Å
Bi ×4 at 0.5000 0.2998 0.1591; neighbours 5 O at 2.13–2.57 Å
Pb ×2 at 0.5000 0.0000 0.7215; neighbours 11 O at 2.38–2.99 Å
O ×2 at 0.0000 0.5000 0.2768; neighbours 2 Nb at 2.12 Å, 2 Ba at 2.74–2.92 Å, 2 Pb at 2.82 Å
O ×2 at 0.5000 0.5000 0.8018; neighbours 2 Nb at 2.15 Å, 1 Pb at 2.38 Å, 2 Ba at 2.81 Å
O ×8 at 0.2474 0.4203 0.5305; neighbours 2 Nb at 1.87–2.11 Å, 1 Ba at 2.73 Å, 1 Pb at 2.99 Å
O ×8 at 0.2504 0.2501 0.4739; neighbours 4 Bi at 2.13–2.59 Å
O ×8 at 0.2540 0.0794 0.5309; neighbours 2 Nb at 1.90–2.13 Å, 1 Pb at 2.62 Å, 1 Ba at 2.86 Å
O ×4 at 0.0000 0.3392 0.2938; neighbours 1 Nb at 1.87 Å, 1 Bi at 2.27 Å
O ×4 at 0.5000 0.3388 0.7929; neighbours 1 Nb at 1.86 Å, 1 Bi at 2.28 Å
Volume 390.0 Å³ per formula unit, formation energy -2.252 eV/atom

### BaSrBiNbO6
Space group P1 (No. 1), 40 atoms in the conventional cell
Cell: a = 8.456 Å, b = 8.510 Å, c = 8.532 Å, α = 89.93 °, β = 89.45 °, γ = 89.38 °
Ba ×1 at 0.0027 0.9978 0.0165; neighbours 12 O at 2.73–3.51 Å
Ba ×1 at 0.5069 0.4965 0.4831; neighbours 12 O at 2.60–3.63 Å
Ba ×1 at 0.5269 0.5021 0.9901; neighbours 11 O at 2.63–3.47 Å
Ba ×1 at 0.0020 0.5040 0.5108; neighbours 11 O at 2.62–3.61 Å
Sr ×1 at 0.4994 0.9991 0.5683; neighbours 8 O at 2.44–2.88 Å
Sr ×1 at 0.0001 0.4986 0.0620; neighbours 8 O at 2.52–3.27 Å
Sr ×1 at 0.0403 0.0039 0.5162; neighbours 9 O at 2.53–3.37 Å
Sr ×1 at 0.5064 0.0011 0.0031; neighbours 8 O at 2.46–3.02 Å
Nb ×1 at 0.2567 0.2411 0.2547; neighbours 6 O at 1.88–2.15 Å
Nb ×1 at 0.2509 0.7492 0.7584; neighbours 6 O at 1.86–2.24 Å
Nb ×1 at 0.7515 0.7616 0.2646; neighbours 6 O at 1.86–2.23 Å
Nb ×1 at 0.7582 0.2496 0.7533; neighbours 6 O at 1.89–2.17 Å
Bi ×1 at 0.7675 0.7584 0.7654; neighbours 6 O at 2.14–2.63 Å
Bi ×1 at 0.7549 0.2258 0.2701; neighbours 6 O at 2.13–2.69 Å
Bi ×1 at 0.2518 0.2492 0.7722; neighbours 6 O at 2.13–2.67 Å
Bi ×1 at 0.2685 0.7671 0.2610; neighbours 6 O at 2.13–2.68 Å
O ×1 at 0.2734 0.0064 0.1877; neighbours 1 Nb at 2.08 Å, 1 Bi at 2.13 Å, 1 Sr at 2.51 Å, 1 Ba at 2.73 Å
O ×1 at 0.2343 0.9971 0.7768; neighbours 1 Nb at 2.12 Å, 1 Bi at 2.15 Å, 3 Sr at 2.78–3.02 Å, 1 Ba at 2.82 Å
O ×1 at 0.7229 0.9890 0.1928; neighbours 1 Nb at 2.04 Å, 1 Bi at 2.14 Å, 1 Sr at 2.46 Å, 1 Ba at 2.79 Å
O ×1 at 0.7525 0.0090 0.7913; neighbours 1 Nb at 2.07 Å, 1 Bi at 2.15 Å, 3 Sr at 2.74–3.37 Å, 1 Ba at 2.87 Å
O ×1 at 0.1901 0.2730 0.0135; neighbours 1 Bi at 2.13 Å, 1 Nb at 2.15 Å, 1 Sr at 2.52 Å, 2 Ba at 2.84–3.47 Å
O ×1 at 0.7981 0.2947 0.9655; neighbours 1 Nb at 1.89 Å, 1 Sr at 2.59 Å, 1 Bi at 2.69 Å, 2 Ba at 2.88–3.08 Å
O ×1 at 0.1917 0.7065 0.9650; neighbours 1 Nb at 1.86 Å, 1 Sr at 2.54 Å, 1 Bi at 2.67 Å, 2 Ba at 2.97–3.32 Å
O ×1 at 0.8012 0.7185 0.0107; neighbours 1 Bi at 2.14 Å, 1 Nb at 2.23 Å, 1 Sr at 2.54 Å, 2 Ba at 2.94–2.98 Å
O ×1 at 0.0124 0.1945 0.2869; neighbours 1 Nb at 2.12 Å, 1 Bi at 2.20 Å, 2 Sr at 2.55–3.22 Å, 2 Ba at 2.85–3.26 Å
O ×1 at 0.9711 0.8020 0.2957; neighbours 1 Nb at 1.91 Å, 1 Bi at 2.54 Å, 2 Sr at 2.62–3.27 Å, 2 Ba at 2.92–3.14 Å
O ×1 at 0.9718 0.2396 0.6849; neighbours 1 Nb at 1.89 Å, 1 Bi at 2.49 Å, 1 Sr at 2.53 Å, 2 Ba at 2.71–3.51 Å
O ×1 at 0.0193 0.7662 0.6927; neighbours 1 Nb at 2.05 Å, 1 Bi at 2.21 Å, 1 Sr at 2.53 Å, 2 Ba at 2.73–3.40 Å
O ×1 at 0.2071 0.4596 0.2824; neighbours 1 Nb at 1.92 Å, 1 Sr at 2.60 Å, 2 Ba at 2.62–3.09 Å, 1 Bi at 2.68 Å
O ×1 at 0.2746 0.5404 0.6876; neighbours 1 Nb at 1.89 Å, 1 Bi at 2.59 Å, 3 Ba at 2.64–3.38 Å
O ×1 at 0.7809 0.5351 0.2777; neighbours 1 Nb at 1.94 Å, 1 Sr at 2.62 Å, 1 Bi at 2.64 Å, 3 Ba at 2.75–3.29 Å
O ×1 at 0.7192 0.4642 0.6999; neighbours 1 Nb at 1.91 Å, 3 Ba at 2.60–2.97 Å, 1 Bi at 2.60 Å
O ×1 at 0.2911 0.1920 0.4670; neighbours 1 Nb at 1.88 Å, 2 Sr at 2.55–2.70 Å, 1 Bi at 2.67 Å, 2 Ba at 3.19–3.61 Å
O ×1 at 0.6981 0.1987 0.5124; neighbours 1 Bi at 2.13 Å, 1 Nb at 2.17 Å, 2 Sr at 2.44–3.32 Å, 1 Ba at 3.00 Å
O ×1 at 0.2897 0.8119 0.5064; neighbours 1 Bi at 2.14 Å, 1 Nb at 2.24 Å, 2 Sr at 2.46–2.65 Å, 2 Ba at 3.24–3.59 Å
O ×1 at 0.6825 0.7864 0.4705; neighbours 1 Nb at 1.86 Å, 1 Sr at 2.51 Å, 1 Bi at 2.63 Å, 2 Ba at 2.89–3.61 Å
O ×1 at 0.4704 0.2721 0.1939; neighbours 1 Nb at 1.90 Å, 1 Bi at 2.52 Å, 2 Ba at 2.66–3.14 Å, 1 Sr at 2.84 Å
O ×1 at 0.5176 0.7332 0.1949; neighbours 1 Nb at 2.09 Å, 1 Bi at 2.19 Å, 2 Ba at 2.63–3.18 Å, 1 Sr at 2.81 Å
O ×1 at 0.5112 0.2218 0.7975; neighbours 1 Nb at 2.13 Å, 1 Bi at 2.22 Å, 2 Sr at 2.57–2.73 Å, 2 Ba at 2.90–3.56 Å
O ×1 at 0.4738 0.7832 0.7964; neighbours 1 Nb at 1.94 Å, 1 Bi at 2.50 Å, 2 Sr at 2.58–2.68 Å, 2 Ba at 2.94–3.63 Å
Volume 153.5 Å³ per formula unit, formation energy -2.689 eV/atom

### BaSrBiNbO6
Space group F-43m (No. 216), 40 atoms in the conventional cell
Cell: a = 8.508 Å
Ba ×4 at 0.5000 0.0000 0.5000; neighbours 12 O at 3.01 Å
Sr ×4 at 0.5000 0.0000 0.0000; neighbours 12 O at 3.01 Å
Nb ×4 at 0.7500 0.2500 0.2500; neighbours 6 O at 1.97 Å
Bi ×4 at 0.7500 0.7500 0.2500; neighbours 6 O at 2.28 Å
O ×24 at 0.5181 0.2500 0.2500; neighbours 1 Nb at 1.97 Å, 1 Bi at 2.28 Å, 2 Sr at 3.01 Å, 2 Ba at 3.01 Å
Volume 153.9 Å³ per formula unit, formation energy -2.614 eV/atom
Same arrangement of atoms: BaMgLaBiO6, SrNiTbEuO6, EuFeSnNbO6, SrCaDyMnO6

### Ba2NdBiO6
Space group Fm-3m (No. 225), 40 atoms in the conventional cell
Cell: a = 8.689 Å
Ba ×8 at 0.2500 0.7500 0.2500; neighbours 12 O at 3.07 Å
Nd ×4 at 0.0000 0.0000 0.0000; neighbours 6 O at 2.27 Å
Bi ×4 at 0.0000 0.5000 0.0000; neighbours 6 O at 2.07 Å
O ×24 at 0.2386 0.0000 0.5000; neighbours 1 Bi at 2.07 Å, 1 Nd at 2.27 Å, 4 Ba at 3.07 Å
Volume 164.0 Å³ per formula unit, formation energy -2.650 eV/atom
Same arrangement of atoms: Rb2LiYCl6, Cs2GdAuCl6, K2LiInCl6, K2CuSbF6

### Ba2NdBiO6
Space group Pn-3 (No. 201), 40 atoms in the conventional cell, origin choice 2
Cell: a = 8.675 Å
Ba ×2 at 0.2500 0.2500 0.2500; neighbours 12 O at 3.07 Å
Ba ×6 at 0.7500 0.7500 0.2500; neighbours 12 O at 2.79–3.35 Å
Nd ×4 at 0.0000 0.0000 0.0000; neighbours 6 O at 2.29 Å
Bi ×4 at 0.5000 0.5000 0.5000; neighbours 6 O at 2.08 Å
O ×24 at 0.9787 0.0239 0.2619; neighbours 1 Bi at 2.08 Å, 1 Nd at 2.29 Å, 4 Ba at 2.79–3.35 Å
Volume 163.2 Å³ per formula unit, formation energy -2.658 eV/atom
Same arrangement of atoms: Ba2CeZrO6, Ba2LaBiO6, Ba2PrZrO6, Ba2EuBiO6

### BaSrNiBiO6
Space group F-43m (No. 216), 40 atoms in the conventional cell
Cell: a = 8.044 Å
Ba ×4 at 0.7500 0.7500 0.7500; neighbours 12 O at 2.84 Å
Sr ×4 at 0.7500 0.2500 0.7500; neighbours 12 O at 2.84 Å
Ni ×4 at 0.5000 0.0000 0.0000; neighbours 6 O at 1.94 Å
Bi ×4 at 0.0000 0.0000 0.0000; neighbours 6 O at 2.08 Å
O ×24 at 0.7591 0.0000 0.5000; neighbours 1 Ni at 1.94 Å, 1 Bi at 2.08 Å, 2 Sr at 2.84 Å, 2 Ba at 2.84 Å
Volume 130.1 Å³ per formula unit, formation energy -1.888 eV/atom
Same arrangement of atoms: KSrSmWO6, NaEuHfNbO6, KLaCrNbO6, CaTbEuSbO6